Crystal structures (computed, ±3 kJ/mol per atom)

KCuPSe3
Space group P2_1/c (No. 14), 72 atoms in the conventional cell
Cell: a = 8.668 Å, b = 10.684 Å, c = 19.935 Å, β = 93.07 °
K ×4 at 0.5216 0.7038 0.5077; neighbours 8 Se at 3.31–3.81 Å
K ×4 at 0.1431 0.4910 0.8993; neighbours 8 Se at 3.32–4.10 Å
K ×4 at 0.8064 0.1713 0.7926; neighbours 9 Se at 3.32–4.13 Å
Cu ×4 at 0.1787 0.9880 0.8642; neighbours 4 Se at 2.39–2.58 Å
Cu ×4 at 0.5302 0.6439 0.2742; neighbours 4 Se at 2.42–2.53 Å
Cu ×4 at 0.8668 0.7073 0.3915; neighbours 4 Se at 2.43–2.51 Å
P ×4 at 0.6046 0.9468 0.3571; neighbours 3 Se at 2.18 Å, 1 P at 2.24 Å
P ×4 at 0.2694 0.4099 0.2359; neighbours 3 Se at 2.18–2.20 Å, 1 P at 2.24 Å
P ×4 at 0.0685 0.5800 0.5223; neighbours 3 Se at 2.18–2.20 Å, 1 P at 2.24 Å
Se ×4 at 0.4181 0.8081 0.3489; neighbours 1 P at 2.19 Å, 1 Cu at 2.53 Å, 3 K at 3.35–3.43 Å
Se ×4 at 0.4382 0.4494 0.3198; neighbours 1 P at 2.20 Å, 2 Cu at 2.42–2.55 Å, 2 K at 3.51–3.81 Å
Se ×4 at 0.8635 0.3114 0.5651; neighbours 1 P at 2.20 Å, 2 Cu at 2.39–2.46 Å, 2 K at 3.50–3.57 Å
Se ×4 at 0.5297 0.1414 0.3503; neighbours 1 P at 2.18 Å, 1 Cu at 2.51 Å, 3 K at 3.33–3.81 Å
Se ×4 at 0.0759 0.5387 0.2414; neighbours 1 P at 2.18 Å, 1 Cu at 2.58 Å, 3 K at 3.32–3.43 Å
Se ×4 at 0.7717 0.5974 0.9400; neighbours 1 P at 2.19 Å, 1 Cu at 2.46 Å, 3 K at 3.37–3.55 Å
Se ×4 at 0.2011 0.2871 0.7282; neighbours 1 P at 2.19 Å, 2 Cu at 2.43–2.45 Å, 3 K at 3.92–4.13 Å
Se ×4 at 0.0849 0.3199 0.4132; neighbours 1 P at 2.18 Å, 1 Cu at 2.43 Å, 3 K at 3.32–3.69 Å
Se ×4 at 0.7356 0.9915 0.9235; neighbours 1 P at 2.18 Å, 1 Cu at 2.51 Å, 3 K at 3.31–3.51 Å
Volume 153.6 Å³ per formula unit, formation energy -360 kJ/mol

---

KCuP2Se5
Space group P2_1/c (No. 14), 36 atoms in the conventional cell
Cell: a = 10.574 Å, b = 7.671 Å, c = 13.057 Å, β = 120.81 °
K ×4 at 0.8827 0.6289 0.7802; neighbours 9 Se at 3.38–3.76 Å
Cu ×4 at 0.6448 0.3401 0.3305; neighbours 4 Se at 2.39–2.48 Å
P ×4 at 0.3061 0.6530 0.9206; neighbours 3 Se at 2.14–2.27 Å, 1 P at 2.24 Å
P ×4 at 0.6726 0.9340 0.4578; neighbours 3 Se at 2.13–2.27 Å, 1 P at 2.24 Å
Se ×4 at 0.8829 0.6888 0.0365; neighbours 1 P at 2.13 Å, 3 K at 3.38–3.48 Å
Se ×4 at 0.1939 0.5611 0.7403; neighbours 1 P at 2.14 Å, 1 Cu at 2.44 Å, 2 K at 3.39–3.62 Å
Se ×4 at 0.7938 0.1294 0.0420; neighbours 1 P at 2.16 Å, 1 Cu at 2.39 Å, 2 K at 3.39–3.52 Å
Se ×4 at 0.5741 0.4685 0.7757; neighbours 1 P at 2.18 Å, 2 Cu at 2.48 Å, 1 K at 3.46 Å
Se ×4 at 0.5367 0.7602 0.9924; neighbours 2 P at 2.27 Å, 1 K at 3.76 Å
Volume 227.4 Å³ per formula unit, formation energy -397 kJ/mol

---

KCu3PbSe4
Space group P-43m (No. 215), 9 atoms in the conventional cell
Cell: a = 6.296 Å
K ×1 at 0.5000 0.5000 0.5000; neighbours 4 Se at 2.93 Å
Cu ×3 at 0.0000 0.5000 0.0000; neighbours 4 Se at 2.67 Å
Pb ×1 at 0.0000 0.0000 0.0000; neighbours 4 Se at 2.52 Å
Se ×4 at 0.2312 0.2312 0.2312; neighbours 1 Pb at 2.52 Å, 3 Cu at 2.67 Å, 1 K at 2.93 Å
Volume 249.6 Å³ per formula unit, formation energy -149 kJ/mol
Same arrangement of atoms: MgCu3AsS4, Cu3HgInSe4, SrCu3AlSe4, Cu3HgGaSe4